## Relaxed crystal structure (computed, ±0.7 kcal/mol per atom)

### PrV2IO9
Space group Pbcm (No. 57), 52 atoms in the conventional cell
Cell: a = 6.991 Å, b = 14.434 Å, c = 7.219 Å
Pr ×4 at 0.8524 0.5472 0.2500; neighbours 9 O at 2.38–2.65 Å
V ×4 at 0.4637 0.2500 0.0000; neighbours 5 O at 1.66–1.93 Å
V ×4 at 0.8186 0.2722 0.2500; neighbours 5 O at 1.64–2.02 Å
I ×4 at 0.2984 0.4448 0.2500; neighbours 3 O at 1.78–1.82 Å
O ×8 at 0.1744 0.5105 0.0708; neighbours 1 I at 1.82 Å, 2 Pr at 2.47–2.65 Å
O ×4 at 0.5259 0.5004 0.2500; neighbours 1 I at 1.78 Å, 1 Pr at 2.38 Å
O ×8 at 0.3282 0.3417 0.9546; neighbours 1 V at 1.66 Å, 1 Pr at 2.52 Å
O ×4 at 0.5307 0.2189 0.7500; neighbours 3 V at 1.92–2.02 Å
O ×4 at 0.7394 0.2500 0.0000; neighbours 3 V at 1.91 Å
O ×4 at 0.9901 0.1946 0.2500; neighbours 1 V at 1.64 Å, 1 Pr at 2.39 Å
O ×4 at 0.9191 0.3759 0.2500; neighbours 1 V at 1.65 Å, 1 Pr at 2.52 Å
Volume 182.1 Å³ per formula unit, formation energy -654 kcal/mol